## Relaxed crystal structures (calculated, ±0.03 eV per atom)

### Tl2MgPb16Br18O8
Space group P1 (No. 1), 45 atoms in the conventional cell
Cell: a = 8.261 Å, b = 12.335 Å, c = 12.362 Å, α = 88.57 °, β = 90.00 °, γ = 89.02 °
Mg ×1 at 0.3466 0.0294 0.5565; neighbours 1 O at 1.92 Å, 3 Br at 2.47–2.57 Å
Tl ×1 at 0.6707 0.2476 0.2501; neighbours 8 Br at 3.30–3.49 Å
Tl ×1 at 0.3395 0.7272 0.7520; neighbours 8 Br at 3.28–3.65 Å
Pb ×1 at 0.8351 0.6693 0.0201; neighbours 1 O at 2.27 Å, 6 Br at 2.83–3.52 Å
Pb ×1 at 0.3571 0.7937 0.3795; neighbours 3 O at 2.27–2.34 Å, 4 Br at 3.35–3.58 Å
Pb ×1 at 0.1741 0.3293 0.9811; neighbours 1 O at 2.25 Å, 6 Br at 2.90–3.65 Å
Pb ×1 at 0.6542 0.6060 0.3012; neighbours 3 O at 2.31–2.38 Å, 5 Br at 3.29–3.68 Å
Pb ×1 at 0.6429 0.8887 0.1893; neighbours 3 O at 2.29–2.38 Å, 4 Br at 3.24–3.65 Å
Pb ×1 at 0.6535 0.2004 0.6225; neighbours 3 O at 2.25–2.36 Å, 4 Br at 3.37–3.69 Å
Pb ×1 at 0.1793 0.2693 0.5606; neighbours 1 O at 2.37 Å, 3 Br at 3.04–3.20 Å
Pb ×1 at 0.8220 0.0215 0.8457; neighbours 1 O at 2.25 Å, 6 Br at 2.85–3.69 Å
Pb ×1 at 0.3474 0.4384 0.7006; neighbours 2 O at 2.44–2.50 Å, 5 Br at 3.18–3.61 Å
Pb ×1 at 0.1874 0.5131 0.3255; neighbours 1 O at 2.25 Å, 6 Br at 2.89–3.54 Å
Pb ×1 at 0.8304 0.8257 0.4681; neighbours 1 O at 2.25 Å, 6 Br at 2.84–3.60 Å
Pb ×1 at 0.3535 0.1148 0.8158; neighbours 3 O at 2.27–2.35 Å, 2 Br at 3.24–3.40 Å
Pb ×1 at 0.3653 0.6945 0.1029; neighbours 3 O at 2.27–2.39 Å, 4 Br at 3.26–3.56 Å
Pb ×1 at 0.1701 0.9775 0.1649; neighbours 1 O at 2.28 Å, 6 Br at 2.89–3.54 Å
Pb ×1 at 0.6295 0.3111 0.8892; neighbours 3 O at 2.27–2.35 Å, 5 Br at 3.26–3.73 Å
Pb ×1 at 0.8189 0.4797 0.6658; neighbours 1 O at 2.26 Å, 6 Br at 2.85–3.53 Å
Br ×1 at 0.8712 0.1256 0.0465; neighbours 4 Pb at 2.85–3.65 Å, 1 Tl at 3.38 Å
Br ×1 at 0.1202 0.8719 0.9619; neighbours 4 Pb at 2.89–3.52 Å, 1 Tl at 3.65 Å
Br ×1 at 0.0995 0.5372 0.8705; neighbours 4 Pb at 2.93–3.53 Å, 1 Tl at 3.40 Å
Br ×1 at 0.6167 0.5751 0.8750; neighbours 4 Pb at 2.83–3.57 Å, 1 Tl at 3.28 Å
Br ×1 at 0.4066 0.4313 0.1206; neighbours 4 Pb at 2.90–3.73 Å, 1 Tl at 3.48 Å
Br ×1 at 0.4386 0.3773 0.4230; neighbours 5 Pb at 2.89–3.69 Å, 1 Tl at 3.30 Å
Br ×1 at 0.1310 0.6195 0.5329; neighbours 5 Pb at 2.94–3.60 Å, 1 Tl at 3.51 Å
Br ×1 at 0.1133 0.9342 0.6371; neighbours 1 Mg at 2.47 Å, 1 Tl at 3.42 Å, 2 Pb at 3.45–3.69 Å
Br ×1 at 0.5946 0.9201 0.6263; neighbours 1 Mg at 2.57 Å, 3 Pb at 3.00–3.56 Å, 1 Tl at 3.54 Å
Br ×1 at 0.9882 0.2392 0.7714; neighbours 7 Pb at 3.06–3.48 Å
Br ×1 at 0.8769 0.0317 0.3664; neighbours 3 Pb at 2.84–3.54 Å, 1 Tl at 3.42 Å
Br ×1 at 0.3987 0.0631 0.3620; neighbours 1 Mg at 2.47 Å, 3 Pb at 3.29–3.65 Å, 1 Tl at 3.49 Å
Br ×1 at 0.8838 0.4604 0.1324; neighbours 4 Pb at 2.92–3.54 Å, 1 Tl at 3.47 Å
Br ×1 at 0.6008 0.6315 0.5629; neighbours 5 Pb at 2.85–3.59 Å, 1 Tl at 3.40 Å
Br ×1 at 0.4007 0.1301 0.0753; neighbours 4 Pb at 2.90–3.71 Å, 1 Tl at 3.47 Å
Br ×1 at 0.8669 0.3863 0.4538; neighbours 5 Pb at 2.91–3.68 Å, 1 Tl at 3.49 Å
Br ×1 at 0.5839 0.8725 0.9311; neighbours 4 Pb at 2.90–3.54 Å, 1 Tl at 3.54 Å
Br ×1 at 0.0041 0.7454 0.2515; neighbours 8 Pb at 3.21–3.56 Å
O ×1 at 0.6299 0.7909 0.3512; neighbours 4 Pb at 2.25–2.38 Å
O ×1 at 0.3721 0.8536 0.1990; neighbours 4 Pb at 2.28–2.34 Å
O ×1 at 0.3616 0.3003 0.8521; neighbours 4 Pb at 2.25–2.50 Å
O ×1 at 0.6214 0.3603 0.7040; neighbours 4 Pb at 2.25–2.44 Å
O ×1 at 0.6240 0.1438 0.8051; neighbours 4 Pb at 2.25–2.36 Å
O ×1 at 0.3783 0.6370 0.2884; neighbours 4 Pb at 2.25–2.39 Å
O ×1 at 0.6335 0.7034 0.1395; neighbours 4 Pb at 2.27–2.38 Å
O ×1 at 0.3888 0.1578 0.6362; neighbours 1 Mg at 1.92 Å, 3 Pb at 2.26–2.37 Å
Volume 1259.1 Å³ per formula unit, formation energy -47.19 eV per formula unit

---

### Tl2MgPb16Br18O8
Space group P1 (No. 1), 45 atoms in the conventional cell
Cell: a = 8.207 Å, b = 12.144 Å, c = 12.639 Å, α = 92.71 °, β = 90.75 °, γ = 90.62 °
Mg ×1 at 0.4969 0.2611 0.2595; neighbours 4 O at 1.89–1.99 Å
Tl ×1 at 0.6896 0.2489 0.7580; neighbours 8 Br at 3.18–3.79 Å
Tl ×1 at 0.3567 0.7073 0.2367; neighbours 6 Br at 3.23–3.71 Å
Pb ×1 at 0.8286 0.0368 0.3457; neighbours 1 O at 2.23 Å, 6 Br at 2.95–3.56 Å
Pb ×1 at 0.3290 0.4467 0.1343; neighbours 1 O at 2.45 Å, 4 Br at 2.95–3.65 Å
Pb ×1 at 0.1675 0.9817 0.6766; neighbours 1 O at 2.28 Å, 6 Br at 2.86–3.52 Å
Pb ×1 at 0.5977 0.2815 0.4825; neighbours 2 O at 2.23–2.35 Å, 5 Br at 2.87–3.62 Å
Pb ×1 at 0.6173 0.1786 0.0490; neighbours 2 O at 2.33–2.43 Å, 5 Br at 2.94–3.59 Å
Pb ×1 at 0.6426 0.6141 0.7965; neighbours 3 O at 2.29–2.38 Å, 5 Br at 3.30–3.62 Å
Pb ×1 at 0.1716 0.5231 0.8189; neighbours 1 O at 2.26 Å, 6 Br at 2.89–3.48 Å
Pb ×1 at 0.8480 0.8339 0.9714; neighbours 1 O at 2.30 Å, 6 Br at 2.96–3.35 Å
Pb ×1 at 0.3510 0.6983 0.6104; neighbours 3 O at 2.27–2.38 Å, 4 Br at 3.25–3.75 Å
Pb ×1 at 0.1545 0.3435 0.4592; neighbours 1 O at 2.14 Å, 5 Br at 2.87–3.54 Å
Pb ×1 at 0.7983 0.4656 0.1613; neighbours 1 O at 2.20 Å, 5 Br at 2.95–3.63 Å
Pb ×1 at 0.3642 0.8151 0.8862; neighbours 3 O at 2.27–2.34 Å, 4 Br at 3.37–3.76 Å
Pb ×1 at 0.3831 0.0264 0.2869; neighbours 2 O at 2.28–2.48 Å, 4 Br at 2.97–3.75 Å
Pb ×1 at 0.1714 0.2081 0.0641; neighbours 1 O at 2.32 Å, 5 Br at 2.98–3.73 Å
Pb ×1 at 0.6481 0.8937 0.6960; neighbours 3 O at 2.28–2.36 Å, 4 Br at 3.39–3.70 Å
Pb ×1 at 0.8209 0.6682 0.5153; neighbours 1 O at 2.29 Å, 6 Br at 2.86–3.53 Å
Br ×1 at 0.8813 0.0495 0.8740; neighbours 4 Pb at 2.96–3.52 Å, 1 Tl at 3.29 Å
Br ×1 at 0.1068 0.9402 0.1494; neighbours 4 Pb at 2.99–3.56 Å, 1 Tl at 3.71 Å
Br ×1 at 0.1203 0.8715 0.4728; neighbours 4 Pb at 2.86–3.56 Å
Br ×1 at 0.6109 0.8592 0.4290; neighbours 5 Pb at 3.02–3.75 Å, 1 Tl at 3.61 Å
Br ×1 at 0.4081 0.1129 0.5758; neighbours 4 Pb at 2.87–3.75 Å, 1 Tl at 3.58 Å
Br ×1 at 0.3808 0.4338 0.6317; neighbours 5 Pb at 3.00–3.62 Å, 1 Tl at 3.79 Å
Br ×1 at 0.1103 0.5475 0.3565; neighbours 4 Pb at 2.87–3.63 Å, 1 Tl at 3.23 Å
Br ×1 at 0.1145 0.6360 0.0252; neighbours 4 Pb at 2.93–3.52 Å, 1 Tl at 3.38 Å
Br ×1 at 0.6344 0.6468 0.0568; neighbours 5 Pb at 2.95–3.76 Å, 1 Tl at 3.30 Å
Br ×1 at 0.0008 0.7556 0.7500; neighbours 8 Pb at 3.19–3.48 Å
Br ×1 at 0.8886 0.3652 0.9502; neighbours 4 Pb at 2.99–3.48 Å, 1 Tl at 3.18 Å
Br ×1 at 0.4294 0.3989 0.9137; neighbours 5 Pb at 2.89–3.73 Å, 1 Tl at 3.41 Å
Br ×1 at 0.9044 0.1335 0.5590; neighbours 4 Pb at 2.95–3.54 Å, 1 Tl at 3.35 Å
Br ×1 at 0.6147 0.5380 0.3726; neighbours 3 Pb at 2.86–3.47 Å, 1 Tl at 3.46 Å
Br ×1 at 0.3986 0.0912 0.8780; neighbours 4 Pb at 2.94–3.37 Å, 1 Tl at 3.46 Å
Br ×1 at 0.8784 0.4639 0.6297; neighbours 5 Pb at 2.97–3.62 Å, 1 Tl at 3.50 Å
Br ×1 at 0.6296 0.9395 0.1361; neighbours 4 Pb at 2.97–3.26 Å
Br ×1 at 0.9677 0.2484 0.2554; neighbours 4 Pb at 2.98–3.26 Å
O ×1 at 0.5887 0.3506 0.1529; neighbours 1 Mg at 1.93 Å, 3 Pb at 2.20–2.45 Å
O ×1 at 0.3970 0.1529 0.1595; neighbours 1 Mg at 1.95 Å, 3 Pb at 2.28–2.33 Å
O ×1 at 0.3743 0.8639 0.7092; neighbours 4 Pb at 2.28–2.34 Å
O ×1 at 0.6251 0.7059 0.6387; neighbours 4 Pb at 2.27–2.36 Å
O ×1 at 0.6343 0.8036 0.8531; neighbours 4 Pb at 2.27–2.38 Å
O ×1 at 0.3799 0.3095 0.3809; neighbours 1 Mg at 1.89 Å, 2 Pb at 2.14–2.23 Å
O ×1 at 0.6157 0.1497 0.3409; neighbours 1 Mg at 1.99 Å, 3 Pb at 2.23–2.48 Å
O ×1 at 0.3687 0.6496 0.7900; neighbours 4 Pb at 2.26–2.38 Å
Volume 1258.1 Å³ per formula unit, formation energy -46.25 eV per formula unit

---

### Tl2MgPb16Br18O8
Space group P4 (No. 75), 45 atoms in the conventional cell
Cell: a = 12.175 Å, c = 8.211 Å
Mg ×1 at 0.5000 0.5000 0.0263; neighbours 4 Br at 3.16 Å
Tl ×1 at 0.5000 0.5000 0.6249; neighbours 8 Br at 3.20–3.62 Å
Tl ×1 at 0.0000 0.0000 0.3333; neighbours 8 Br at 3.41–3.43 Å
Pb ×4 at 0.0792 0.7334 0.8265; neighbours 1 O at 2.25 Å, 6 Br at 2.88–3.52 Å
Pb ×4 at 0.9462 0.3589 0.3561; neighbours 3 O at 2.29–2.36 Å, 4 Br at 3.24–3.61 Å
Pb ×4 at 0.4191 0.7650 0.1774; neighbours 1 O at 2.27 Å, 6 Br at 2.89–3.52 Å
Pb ×4 at 0.1412 0.4452 0.6472; neighbours 3 O at 2.28–2.36 Å, 5 Br at 3.26–3.74 Å
Br ×4 at 0.6210 0.7082 0.8828; neighbours 4 Pb at 2.96–3.52 Å, 1 Mg at 3.16 Å, 1 Tl at 3.62 Å
Br ×4 at 0.8773 0.7908 0.1211; neighbours 4 Pb at 2.94–3.52 Å, 1 Tl at 3.43 Å
Br ×4 at 0.1807 0.8803 0.5965; neighbours 4 Pb at 2.88–3.61 Å, 1 Tl at 3.41 Å
Br ×4 at 0.3159 0.6265 0.4187; neighbours 5 Pb at 2.89–3.74 Å, 1 Tl at 3.20 Å
Br ×2 at 0.5000 0.0000 0.0021; neighbours 8 Pb at 3.33–3.45 Å
O ×4 at 0.9550 0.3912 0.6299; neighbours 4 Pb at 2.25–2.36 Å
O ×4 at 0.8907 0.5445 0.3740; neighbours 4 Pb at 2.27–2.36 Å
Volume 1217.1 Å³ per formula unit, formation energy -45.53 eV per formula unit

---

### Tl2MgPb16Br18O8
Space group P1 (No. 1), 45 atoms in the conventional cell
Cell: a = 8.187 Å, b = 12.233 Å, c = 12.269 Å, α = 89.74 °, β = 89.80 °, γ = 88.88 °
Mg ×1 at 0.7600 0.9466 0.6230; neighbours 1 O at 1.92 Å, 2 Br at 2.52–2.63 Å
Tl ×1 at 0.6626 0.7446 0.2446; neighbours 8 Br at 3.33–3.48 Å
Tl ×1 at 0.3340 0.2513 0.7538; neighbours 8 Br at 3.35–3.53 Å
Pb ×1 at 0.9029 0.1249 0.7328; neighbours 4 Br at 2.96–3.32 Å
Pb ×1 at 0.3565 0.6001 0.8063; neighbours 3 O at 2.27–2.35 Å, 5 Br at 3.26–3.72 Å
Pb ×1 at 0.1851 0.0109 0.3252; neighbours 1 O at 2.25 Å, 6 Br at 2.87–3.55 Å
Pb ×1 at 0.6353 0.6804 0.6045; neighbours 3 O at 2.27–2.35 Å, 5 Br at 3.21–3.76 Å
Pb ×1 at 0.6491 0.8022 0.8751; neighbours 3 O at 2.32–2.33 Å, 3 Br at 3.29–3.45 Å
Pb ×1 at 0.6435 0.3877 0.1946; neighbours 3 O at 2.28–2.36 Å, 4 Br at 3.26–3.59 Å
Pb ×1 at 0.1707 0.4771 0.1680; neighbours 1 O at 2.25 Å, 6 Br at 2.88–3.52 Å
Pb ×1 at 0.8324 0.1666 0.0201; neighbours 1 O at 2.25 Å, 6 Br at 2.89–3.52 Å
Pb ×1 at 0.3550 0.3000 0.3894; neighbours 3 O at 2.28–2.38 Å, 4 Br at 3.25–3.59 Å
Pb ×1 at 0.1665 0.6564 0.5183; neighbours 1 O at 2.25 Å, 6 Br at 2.88–3.50 Å
Pb ×1 at 0.8278 0.5081 0.8295; neighbours 1 O at 2.27 Å, 6 Br at 2.88–3.49 Å
Pb ×1 at 0.3607 0.1911 0.1083; neighbours 3 O at 2.28–2.37 Å, 6 Br at 3.30–3.76 Å
Pb ×1 at 0.3358 0.8765 0.6910; neighbours 3 O at 2.28–2.36 Å, 3 Br at 3.26–3.43 Å
Pb ×1 at 0.1776 0.8170 0.9842; neighbours 1 O at 2.25 Å, 6 Br at 2.89–3.51 Å
Pb ×1 at 0.6533 0.1061 0.3045; neighbours 3 O at 2.28–2.36 Å, 4 Br at 3.25–3.76 Å
Pb ×1 at 0.8259 0.3268 0.4808; neighbours 1 O at 2.26 Å, 6 Br at 2.88–3.53 Å
Br ×1 at 0.8828 0.9535 0.1275; neighbours 4 Pb at 2.94–3.55 Å, 1 Tl at 3.46 Å
Br ×1 at 0.1514 0.0373 0.8862; neighbours 5 Pb at 2.95–3.76 Å, 1 Tl at 3.44 Å
Br ×1 at 0.1309 0.1257 0.5350; neighbours 4 Pb at 2.97–3.53 Å, 1 Tl at 3.53 Å
Br ×1 at 0.5863 0.1202 0.5650; neighbours 1 Mg at 2.63 Å, 4 Pb at 3.25–3.59 Å, 1 Tl at 3.47 Å
Br ×1 at 0.4107 0.8624 0.4305; neighbours 4 Pb at 2.87–3.57 Å, 1 Tl at 3.38 Å
Br ×1 at 0.4041 0.5624 0.3699; neighbours 5 Pb at 2.89–3.76 Å, 1 Tl at 3.46 Å
Br ×1 at 0.1172 0.4509 0.6275; neighbours 4 Pb at 2.88–3.49 Å, 1 Tl at 3.37 Å
Br ×1 at 0.1227 0.3670 0.9621; neighbours 4 Pb at 2.90–3.52 Å, 1 Tl at 3.38 Å
Br ×1 at 0.5922 0.3691 0.9323; neighbours 5 Pb at 2.88–3.72 Å, 1 Tl at 3.39 Å
Br ×1 at 0.0037 0.2450 0.2488; neighbours 8 Pb at 3.30–3.46 Å
Br ×1 at 0.8753 0.6234 0.0351; neighbours 4 Pb at 2.93–3.51 Å, 1 Tl at 3.43 Å
Br ×1 at 0.4025 0.6220 0.0693; neighbours 3 Pb at 2.88–3.26 Å, 1 Tl at 3.40 Å
Br ×1 at 0.8840 0.8647 0.4528; neighbours 1 Mg at 2.52 Å, 3 Pb at 3.44–3.58 Å, 1 Tl at 3.48 Å
Br ×1 at 0.5889 0.4215 0.6280; neighbours 4 Pb at 2.88–3.61 Å, 1 Tl at 3.35 Å
Br ×1 at 0.4048 0.9226 0.1278; neighbours 4 Pb at 2.89–3.76 Å, 1 Tl at 3.33 Å
Br ×1 at 0.8771 0.5332 0.3713; neighbours 4 Pb at 2.89–3.52 Å, 1 Tl at 3.46 Å
Br ×1 at 0.5938 0.0690 0.8790; neighbours 4 Pb at 2.89–3.70 Å, 1 Tl at 3.42 Å
Br ×1 at 0.9943 0.7426 0.7469; neighbours 7 Pb at 3.30–3.52 Å
O ×1 at 0.6281 0.6328 0.7900; neighbours 4 Pb at 2.27–2.35 Å
O ×1 at 0.3695 0.7853 0.8554; neighbours 4 Pb at 2.25–2.35 Å
O ×1 at 0.3780 0.1357 0.2937; neighbours 4 Pb at 2.25–2.37 Å
O ×1 at 0.6300 0.2911 0.3576; neighbours 4 Pb at 2.26–2.36 Å
O ×1 at 0.6336 0.2023 0.1425; neighbours 4 Pb at 2.25–2.36 Å
O ×1 at 0.3637 0.6913 0.6401; neighbours 4 Pb at 2.25–2.36 Å
O ×1 at 0.6121 0.8479 0.6930; neighbours 1 Mg at 1.92 Å, 3 Pb at 2.28–2.33 Å
O ×1 at 0.3715 0.3538 0.2034; neighbours 4 Pb at 2.25–2.38 Å
Volume 1228.4 Å³ per formula unit, formation energy -47.37 eV per formula unit

---

### RbMgBr3O6
Space group Cc (No. 9), 44 atoms in the conventional cell
Cell: a = 5.685 Å, b = 11.864 Å, c = 13.445 Å, β = 96.18 °
Rb ×4 at 0.2155 0.3201 0.2492; neighbours 6 O at 2.85–3.42 Å, 2 Br at 3.34–3.37 Å
Mg ×4 at 0.7300 0.3254 0.0148; neighbours 5 O at 1.95–2.57 Å
Br ×4 at 0.2064 0.2848 0.9326; neighbours 2 O at 1.72–1.74 Å
Br ×4 at 0.7048 0.1828 0.1950; neighbours 1 O at 1.83 Å, 2 Rb at 3.34–3.37 Å
Br ×4 at 0.2427 0.0034 0.3004; neighbours 1 O at 1.80 Å
O ×4 at 0.0258 0.0167 0.0317; neighbours 1 O at 1.21 Å, 1 Mg at 2.57 Å
O ×4 at 0.3623 0.4444 0.4769; neighbours 1 O at 1.21 Å, 1 Rb at 3.42 Å
O ×4 at 0.4731 0.2187 0.9659; neighbours 1 Br at 1.72 Å, 1 Mg at 1.99 Å, 1 Rb at 3.39 Å
O ×4 at 0.5687 0.2166 0.5424; neighbours 1 Br at 1.74 Å, 1 Mg at 1.99 Å, 1 Rb at 2.85 Å
O ×4 at 0.7912 0.3759 0.8817; neighbours 1 Br at 1.80 Å, 1 Mg at 1.95 Å, 1 Rb at 2.93 Å
O ×4 at 0.1814 0.1686 0.6591; neighbours 1 Br at 1.83 Å, 1 Mg at 1.99 Å, 2 Rb at 3.03–3.15 Å
Volume 225.4 Å³ per formula unit, formation energy -7.96 eV per formula unit

---

### RbMgBr3O6
Space group P1 (No. 1), 22 atoms in the conventional cell
Cell: a = 6.517 Å, b = 6.543 Å, c = 11.822 Å, α = 76.52 °, β = 77.05 °, γ = 61.18 °
Rb ×1 at 0.5863 0.9213 0.7332; neighbours 6 O at 2.74–3.26 Å, 1 Br at 3.31 Å
Rb ×1 at 0.4019 0.1098 0.2287; neighbours 6 O at 2.78–3.28 Å
Mg ×1 at 0.0056 0.9799 0.0014; neighbours 6 O at 2.07–2.23 Å
Mg ×1 at 0.4854 0.5066 0.5061; neighbours 6 O at 2.05–2.15 Å
Br ×1 at 0.5967 0.5692 0.9856; neighbours 2 O at 1.73 Å, 1 Rb at 3.31 Å
Br ×1 at 0.9871 0.0443 0.4795; neighbours 2 O at 1.81 Å
Br ×1 at 0.2899 0.5169 0.7445; neighbours 2 O at 1.73–1.75 Å
Br ×1 at 0.9790 0.1921 0.7667; neighbours 2 O at 1.74 Å
Br ×1 at 0.6906 0.4694 0.2693; neighbours 2 O at 1.74 Å
Br ×1 at 0.0130 0.7824 0.2391; neighbours 2 O at 1.73–1.75 Å
O ×1 at 0.3227 0.6718 0.9425; neighbours 1 Br at 1.73 Å, 1 Mg at 2.19 Å, 1 Rb at 3.26 Å
O ×1 at 0.7673 0.2188 0.5879; neighbours 1 Br at 1.81 Å, 1 Mg at 2.11 Å, 1 Rb at 2.81 Å
O ×1 at 0.6858 0.2904 0.0658; neighbours 1 Br at 1.73 Å, 1 Mg at 2.23 Å, 1 Rb at 2.82 Å
O ×1 at 0.2381 0.7983 0.4171; neighbours 1 Br at 1.81 Å, 1 Mg at 2.05 Å, 1 Rb at 3.03 Å
O ×1 at 0.1218 0.1999 0.8732; neighbours 1 Br at 1.75 Å, 1 Mg at 2.11 Å, 1 Rb at 3.01 Å
O ×1 at 0.2567 0.3993 0.6348; neighbours 1 Br at 1.75 Å, 1 Mg at 2.13 Å, 1 Rb at 2.95 Å
O ×1 at 0.8692 0.7770 0.1325; neighbours 1 Br at 1.75 Å, 1 Mg at 2.13 Å, 1 Rb at 2.92 Å
O ×1 at 0.7268 0.5962 0.3731; neighbours 1 Br at 1.74 Å, 1 Mg at 2.15 Å, 1 Rb at 3.28 Å
O ×1 at 0.5383 0.3282 0.3653; neighbours 1 Br at 1.74 Å, 1 Mg at 2.12 Å, 1 Rb at 2.90 Å
O ×1 at 0.1542 0.9380 0.1480; neighbours 1 Br at 1.73 Å, 1 Mg at 2.07 Å, 1 Rb at 2.78 Å
O ×1 at 0.4275 0.6733 0.6497; neighbours 1 Br at 1.73 Å, 1 Mg at 2.10 Å, 1 Rb at 2.74 Å
O ×1 at 0.8559 0.0168 0.8561; neighbours 1 Br at 1.74 Å, 1 Mg at 2.07 Å, 1 Rb at 2.87 Å
Volume 212.9 Å³ per formula unit, formation energy -6.81 eV per formula unit